Relaxed crystal structures (computed, ±0.05 eV per atom)

### FePd
Space group P4/mmm (No. 123), 2 atoms in the conventional cell
Cell: a = 2.700 Å, c = 3.704 Å
Fe ×1 at 0.0000 0.0000 0.0000; neighbours 8 Pd at 2.66 Å, 4 Fe at 2.70 Å
Pd ×1 at 0.5000 0.5000 0.5000; neighbours 8 Fe at 2.66 Å, 4 Pd at 2.70 Å
Volume 27.0 Å³ per formula unit, formation energy -0.26 eV per formula unit
Same arrangement of atoms: MgIn, MgAl, PtCd, SrCa

---

### Fe3Pd
Space group P4/mmm (No. 123), 4 atoms in the conventional cell
Cell: a = 2.908 Å, c = 5.998 Å
Fe ×2 at 0.5000 0.5000 0.7302; neighbours 10 Fe at 2.48–3.24 Å, 4 Pd at 2.62 Å
Fe ×1 at 0.0000 0.0000 0.5000; neighbours 12 Fe at 2.48–2.91 Å, 2 Pd at 3.00 Å
Pd ×1 at 0.0000 0.0000 0.0000; neighbours 10 Fe at 2.62–3.00 Å, 4 Pd at 2.91 Å
Volume 50.7 Å³ per formula unit, formation energy -0.16 eV per formula unit
Same arrangement of atoms: MnFe3, Fe3Pt

---

### Fe2Pd
Space group C2/m (No. 12), 6 atoms in the conventional cell
Cell: a = 4.399 Å, b = 2.847 Å, c = 6.335 Å, β = 100.11 °
Fe ×4 at 0.3009 0.0000 0.1570; neighbours 10 Fe at 2.42–3.02 Å, 4 Pd at 2.62–3.44 Å
Pd ×2 at 0.5000 0.5000 0.5000; neighbours 8 Fe at 2.62–3.44 Å, 6 Pd at 2.62–2.85 Å
Volume 39.0 Å³ per formula unit, formation energy -0.02 eV per formula unit

---

### Pd2FeSe2
Space group Ibam (No. 72), 20 atoms in the conventional cell
Cell: a = 5.920 Å, b = 10.431 Å, c = 5.076 Å
Fe ×4 at 0.5000 0.5000 0.7500; neighbours 4 Se at 2.33 Å, 2 Fe at 2.54 Å
Pd ×8 at 0.8796 0.6108 0.5000; neighbours 5 Se at 2.47–2.86 Å
Se ×8 at 0.7923 0.8550 0.5000; neighbours 2 Fe at 2.33 Å, 5 Pd at 2.47–2.86 Å
Volume 78.4 Å³ per formula unit, formation energy -1.59 eV per formula unit

---

### Pr2Fe17
Space group R-3m (No. 166), 57 atoms in the conventional cell
Cell: a = 8.573 Å, c = 12.491 Å
Pr ×6 at 0.3333 0.6667 0.3253; neighbours 19 Fe at 3.06–3.30 Å, 4 Pr at 3.96–4.95 Å
Fe ×18 at 0.1652 0.8348 0.1773; neighbours 9 Fe at 2.47–2.66 Å, 3 Pr at 3.11–3.27 Å
Fe ×6 at 0.3333 0.6667 0.7627; neighbours 13 Fe at 2.40–2.75 Å, 1 Pr at 3.06 Å
Fe ×9 at 0.5000 0.5000 0.5000; neighbours 10 Fe at 2.44–2.63 Å, 2 Pr at 3.30 Å
Fe ×18 at 0.2889 0.2889 0.0000; neighbours 10 Fe at 2.44–2.75 Å, 2 Pr at 3.07 Å
Volume 265.0 Å³ per formula unit, formation energy 0.78 eV per formula unit
Same arrangement of atoms: Dy2Co17, Ho2Co17, Nd2Fe17, Tb2Co17

---

### Pr4Fe
Space group I4_1/amd (No. 141), 20 atoms in the conventional cell, origin choice 2
Cell: a = 8.495 Å, c = 8.234 Å
Pr ×16 at 0.0000 0.0421 0.7115; neighbours 2 Fe at 2.58–3.29 Å, 14 Pr at 3.53–4.96 Å
Fe ×4 at 0.0000 0.2500 0.3750; neighbours 8 Pr at 2.58–3.29 Å
Volume 148.6 Å³ per formula unit, formation energy 0.25 eV per formula unit
Same arrangement of atoms: Pr4Co

---

### PrFe2
Space group Fd-3m (No. 227), 24 atoms in the conventional cell, origin choice 2
Cell: a = 7.429 Å
Pr ×8 at 0.8750 0.8750 0.8750; neighbours 12 Fe at 3.08 Å, 4 Pr at 3.22 Å
Fe ×16 at 0.0000 0.0000 0.5000; neighbours 6 Fe at 2.63 Å, 6 Pr at 3.08 Å
Volume 51.3 Å³ per formula unit, formation energy 0.09 eV per formula unit
Same arrangement of atoms: NpAl2, ErCo2, YPt2, GdNi2

---

### Pr5Fe2Sb
Space group I4/mcm (No. 140), 32 atoms in the conventional cell
Cell: a = 7.888 Å, c = 13.638 Å
Pr ×4 at 0.5000 0.5000 0.5000; neighbours 4 Fe at 3.19 Å, 2 Sb at 3.41 Å, 8 Pr at 3.52 Å
Pr ×16 at 0.1652 0.6652 0.1408; neighbours 3 Fe at 2.94–3.15 Å, 2 Sb at 3.30 Å, 11 Pr at 3.52–4.16 Å
Fe ×8 at 0.1113 0.6113 0.5000; neighbours 1 Fe at 2.48 Å, 8 Pr at 2.94–3.19 Å
Sb ×4 at 0.0000 0.0000 0.2500; neighbours 10 Pr at 3.30–3.41 Å
Volume 212.1 Å³ per formula unit, formation energy -2.51 eV per formula unit
Same arrangement of atoms: Mn5B2Si, Yb5Cu2Cd, Pr5Si2Ge

* * *

### PrFe5Sb15
Space group R-3 (No. 148), 252 atoms in the conventional cell
Cell: a = 12.837 Å, c = 39.316 Å
Pr ×6 at 0.0000 0.0000 0.7972; neighbours 12 Sb at 3.35–3.45 Å, 8 Fe at 3.82–4.01 Å
Pr ×6 at 0.6667 0.3333 0.9336; neighbours 12 Sb at 3.38–3.39 Å, 8 Fe at 3.90–3.94 Å
Fe ×6 at 0.0000 0.0000 0.8993; neighbours 6 Sb at 2.52–2.53 Å, 1 Pr at 4.01 Å
Fe ×9 at 0.1667 0.8333 0.8333; neighbours 6 Sb at 2.53–2.55 Å, 2 Pr at 3.97 Å
Fe ×6 at 0.0000 0.0000 0.7001; neighbours 6 Sb at 2.53 Å, 2 Pr at 3.82–3.92 Å
Fe ×18 at 0.8321 0.1679 0.9664; neighbours 6 Sb at 2.52–2.54 Å, 1 Pr at 3.90 Å
Fe ×18 at 0.5000 0.9998 0.9000; neighbours 6 Sb at 2.53–2.55 Å, 2 Pr at 3.89–3.94 Å
Fe ×3 at 0.6667 0.3333 0.8333; neighbours 6 Sb at 2.53 Å, 2 Pr at 3.94 Å
Sb ×18 at 0.0601 0.7788 0.7758; neighbours 2 Fe at 2.55 Å, 2 Sb at 2.92–3.00 Å, 1 Pr at 3.40 Å
Sb ×18 at 0.8255 0.8322 0.7328; neighbours 2 Fe at 2.55 Å, 2 Sb at 2.92–2.99 Å, 1 Pr at 3.35 Å
Sb ×18 at 0.6045 0.7231 0.6892; neighbours 2 Fe at 2.53 Å, 2 Sb at 2.87–2.99 Å
Sb ×18 at 0.6619 0.1629 0.9996; neighbours 2 Fe at 2.52–2.53 Å, 2 Sb at 2.92–2.98 Å, 1 Pr at 3.38 Å
Sb ×18 at 0.4474 0.0556 0.9567; neighbours 2 Fe at 2.52–2.53 Å, 2 Sb at 2.92–2.98 Å, 1 Pr at 3.38 Å
Sb ×18 at 0.1621 0.9961 0.9351; neighbours 2 Fe at 2.53 Å, 2 Sb at 2.87–3.00 Å
Sb ×18 at 0.7252 0.1139 0.9099; neighbours 2 Fe at 2.52 Å, 2 Sb at 2.92–2.99 Å, 1 Pr at 3.39 Å
Sb ×18 at 0.4961 0.1676 0.8671; neighbours 2 Fe at 2.53 Å, 2 Sb at 2.92–2.98 Å, 1 Pr at 3.39 Å
Sb ×18 at 0.8350 0.0046 0.8659; neighbours 2 Fe at 2.52 Å, 2 Sb at 2.91–2.99 Å, 1 Pr at 3.45 Å
Sb ×18 at 0.5520 0.9437 0.8434; neighbours 2 Fe at 2.53 Å, 2 Sb at 2.91–2.98 Å, 1 Pr at 3.40 Å
Volume 467.6 Å³ per formula unit, formation energy -4.42 eV per formula unit

### Pr6Fe13Si
Space group I4/mcm (No. 140), 80 atoms in the conventional cell
Cell: a = 8.019 Å, c = 22.678 Å
Pr ×16 at 0.6667 0.8333 0.1915; neighbours 4 Fe at 2.97–3.28 Å, 10 Pr at 3.26–4.23 Å, 2 Si at 3.27 Å
Pr ×8 at 0.5000 0.5000 0.1111; neighbours 12 Fe at 3.07–3.24 Å, 1 Si at 3.15 Å, 5 Pr at 3.50–5.04 Å
Fe ×16 at 0.8860 0.6140 0.0970; neighbours 7 Fe at 2.49–2.65 Å, 5 Pr at 3.14–3.28 Å
Fe ×16 at 0.6783 0.8217 0.0609; neighbours 9 Fe at 2.45–2.76 Å, 3 Pr at 2.97–3.16 Å
Fe ×4 at 0.0000 0.5000 0.5000; neighbours 12 Fe at 2.40–2.55 Å
Fe ×16 at 0.7919 0.0665 0.0000; neighbours 11 Fe at 2.40–3.50 Å, 2 Pr at 3.07 Å
Si ×4 at 0.5000 0.5000 0.2500; neighbours 10 Pr at 3.15–3.27 Å
Volume 364.5 Å³ per formula unit, formation energy -1.48 eV per formula unit
Same arrangement of atoms: Nd6Fe13Pb, Nd6Fe13As, Nd6Fe13Sb, Nd6Fe13Tl

### Pr4Fe29Si5
Space group P-1 (No. 2), 38 atoms in the conventional cell
Cell: a = 6.442 Å, b = 6.450 Å, c = 12.886 Å, α = 83.05 °, β = 81.74 °, γ = 83.06 °
Pr ×2 at 0.3565 0.3280 0.6762; neighbours 17 Fe at 2.93–3.28 Å, 2 Si at 3.11–3.45 Å, 4 Pr at 3.86–5.01 Å
Pr ×2 at 0.3476 0.3394 0.1754; neighbours 18 Fe at 2.95–3.39 Å, 1 Si at 3.07 Å, 4 Pr at 3.86–5.00 Å
Fe ×2 at 0.3163 0.6803 0.5066; neighbours 2 Si at 2.48–2.74 Å, 8 Fe at 2.49–3.11 Å, 2 Pr at 2.93–2.97 Å
Fe ×2 at 0.3052 0.6922 0.0043; neighbours 9 Fe at 2.46–3.31 Å, 2 Si at 2.88–2.93 Å, 2 Pr at 2.99 Å
Fe ×2 at 0.9942 0.3068 0.8449; neighbours 9 Fe at 2.47–3.19 Å, 2 Si at 2.89–2.96 Å, 2 Pr at 2.96–2.99 Å
Fe ×2 at 0.9844 0.3226 0.3432; neighbours 2 Si at 2.46–2.74 Å, 8 Fe at 2.48–3.19 Å, 2 Pr at 2.95 Å
Fe ×2 at 0.7409 0.9973 0.6305; neighbours 8 Fe at 2.44–2.78 Å, 2 Si at 2.53 Å, 2 Pr at 3.10–3.14 Å
Fe ×2 at 0.7301 0.0024 0.1341; neighbours 8 Fe at 2.44–2.76 Å, 2 Si at 2.59 Å, 2 Pr at 3.08–3.11 Å
Fe ×2 at 0.6737 0.6641 0.5738; neighbours 2 Si at 2.36–2.66 Å, 7 Fe at 2.46–2.60 Å, 3 Pr at 3.20–3.25 Å
Fe ×2 at 0.6646 0.6641 0.0768; neighbours 8 Fe at 2.42–2.61 Å, 1 Si at 2.56 Å, 3 Pr at 3.13–3.27 Å
Fe ×2 at 0.1555 0.6591 0.8332; neighbours 8 Fe at 2.40–2.59 Å, 1 Si at 2.57 Å, 3 Pr at 3.16–3.26 Å
Fe ×2 at 0.1455 0.6692 0.3360; neighbours 2 Si at 2.38–2.64 Å, 7 Fe at 2.46–2.61 Å, 3 Pr at 3.18–3.26 Å
Fe ×2 at 0.6587 0.1501 0.8268; neighbours 8 Fe at 2.45–2.78 Å, 1 Si at 2.64 Å, 3 Pr at 2.98–3.28 Å
Fe ×2 at 0.6456 0.1622 0.3254; neighbours 8 Fe at 2.47–2.77 Å, 1 Si at 2.50 Å, 3 Pr at 2.95–3.28 Å
Fe ×2 at 0.0035 0.9943 0.7500; neighbours 8 Fe at 2.44–2.48 Å, 2 Si at 2.48–2.57 Å, 2 Pr at 3.27 Å
Fe ×1 at 0.5000 0.0000 0.5000; neighbours 8 Fe at 2.44–2.49 Å, 2 Si at 2.47 Å, 2 Pr at 3.25 Å
Fe ×1 at 0.5000 0.0000 0.0000; neighbours 8 Fe at 2.44–2.46 Å, 2 Si at 2.58 Å, 2 Pr at 3.30 Å
Fe ×1 at 0.0000 0.5000 0.0000; neighbours 8 Fe at 2.40–2.49 Å, 2 Si at 2.62 Å, 2 Pr at 3.39 Å
Si ×1 at 0.0000 0.5000 0.5000; neighbours 8 Fe at 2.36–2.48 Å, 2 Pr at 3.45 Å
Si ×2 at 0.1167 0.0602 0.5581; neighbours 9 Fe at 2.47–2.74 Å, 1 Si at 2.51 Å, 1 Pr at 3.11 Å
Si ×2 at 0.1008 0.0991 0.0508; neighbours 1 Si at 2.52 Å, 12 Fe at 2.56–2.96 Å, 1 Pr at 3.07 Å
Volume 523.1 Å³ per formula unit, formation energy -1.31 eV per formula unit

### Pr2FeSi3
Space group P-6m2 (No. 187), 6 atoms in the conventional cell
Cell: a = 4.082 Å, c = 8.352 Å
Pr ×2 at 0.6667 0.3333 0.2474; neighbours 9 Si at 3.13–3.16 Å, 3 Fe at 3.13 Å, 8 Pr at 4.08–4.22 Å
Fe ×1 at 0.0000 0.0000 0.0000; neighbours 3 Si at 2.36 Å, 6 Pr at 3.13 Å
Si ×1 at 0.0000 0.0000 0.5000; neighbours 3 Si at 2.36 Å, 6 Pr at 3.16 Å
Si ×1 at 0.3333 0.6667 0.0000; neighbours 3 Fe at 2.36 Å, 6 Pr at 3.13 Å
Si ×1 at 0.3333 0.6667 0.5000; neighbours 3 Si at 2.36 Å, 6 Pr at 3.16 Å
Volume 120.5 Å³ per formula unit, formation energy -3.29 eV per formula unit
Same arrangement of atoms: Gd2CoNi3, Ce2CuSi3, Sm2FeSi3, Ce2CoSi3

### PrFe2Si2
Space group I4/mmm (No. 139), 10 atoms in the conventional cell
Cell: a = 4.016 Å, c = 9.778 Å
Pr ×2 at 0.0000 0.0000 0.0000; neighbours 10 Si at 3.13–3.56 Å, 8 Fe at 3.16 Å, 4 Pr at 4.02 Å
Fe ×4 at 0.5000 0.0000 0.2500; neighbours 4 Si at 2.30 Å, 4 Fe at 2.84 Å, 4 Pr at 3.16 Å
Si ×4 at 0.5000 0.5000 0.1357; neighbours 4 Fe at 2.30 Å, 1 Si at 2.65 Å, 5 Pr at 3.13–3.56 Å
Volume 78.8 Å³ per formula unit, formation energy -3.02 eV per formula unit
Same arrangement of atoms: PrNi2Sb2, ErIr2Si2, UFe2Ge2, CaRu2Ge2

### TbPrFe4
Space group F-43m (No. 216), 24 atoms in the conventional cell
Cell: a = 7.373 Å
Tb ×4 at 0.5000 0.5000 0.5000; neighbours 12 Fe at 3.06 Å, 4 Pr at 3.19 Å
Pr ×4 at 0.2500 0.7500 0.2500; neighbours 12 Fe at 3.06 Å, 4 Tb at 3.19 Å
Fe ×16 at 0.8748 0.8748 0.1252; neighbours 6 Fe at 2.60 Å, 3 Tb at 3.06 Å, 3 Pr at 3.06 Å
Volume 100.2 Å³ per formula unit, formation energy -0.05 eV per formula unit
Same arrangement of atoms: TmCu4In, EuYAl4, ErCu4Cd, ZrW4Al

### PrYFe4
Space group F-43m (No. 216), 24 atoms in the conventional cell
Cell: a = 7.379 Å
Pr ×4 at 0.5000 0.5000 0.5000; neighbours 12 Fe at 3.06 Å, 4 Y at 3.20 Å
Y ×4 at 0.2500 0.7500 0.2500; neighbours 12 Fe at 3.06 Å, 4 Pr at 3.20 Å
Fe ×16 at 0.1249 0.6249 0.6249; neighbours 6 Fe at 2.61 Å, 3 Y at 3.06 Å, 3 Pr at 3.06 Å
Volume 100.5 Å³ per formula unit, formation energy -0.02 eV per formula unit
Same arrangement of atoms: ZrTiCo4, ScZrFe4, DyErAl4, YbScAl4

### Pr6Fe13Zn
Space group I4/mcm (No. 140), 80 atoms in the conventional cell
Cell: a = 8.066 Å, c = 22.600 Å
Pr ×16 at 0.1636 0.6636 0.3100; neighbours 4 Fe at 2.93–3.29 Å, 2 Zn at 3.31 Å, 10 Pr at 3.35–4.27 Å
Pr ×8 at 0.0000 0.0000 0.1101; neighbours 12 Fe at 3.05–3.26 Å, 1 Zn at 3.16 Å, 5 Pr at 3.52–4.98 Å
Zn ×4 at 0.5000 0.5000 0.2500; neighbours 10 Pr at 3.16–3.31 Å
Fe ×16 at 0.1778 0.6778 0.4394; neighbours 9 Fe at 2.45–2.74 Å, 3 Pr at 2.93–3.17 Å
Fe ×16 at 0.2084 0.0667 0.0000; neighbours 11 Fe at 2.41–3.53 Å, 2 Pr at 3.05 Å
Fe ×16 at 0.3852 0.8852 0.4031; neighbours 7 Fe at 2.50–2.64 Å, 5 Pr at 3.10–3.29 Å
Fe ×4 at 0.0000 0.5000 0.5000; neighbours 12 Fe at 2.41–2.55 Å
Volume 367.6 Å³ per formula unit, formation energy -0.26 eV per formula unit
Same arrangement of atoms: Pr6Fe13Ag, Pr6Fe13In, Pr6Fe13Au, Nd6Fe13Zn